Crystal structures (computed, machine-learned potential, ±0.03 eV per atom)

SrY2Se4
Space group Pnma (No. 62), 28 atoms in the conventional cell
Cell: a = 12.464 Å, b = 4.106 Å, c = 14.847 Å
Sr ×4 at 0.7594 0.7500 0.3348
Y ×4 at 0.4363 0.7500 0.3896
Y ×4 at 0.4171 0.7500 0.9019
Se ×4 at 0.2058 0.7500 0.8266
Se ×4 at 0.1309 0.7500 0.5300
Se ×4 at 0.0259 0.7500 0.2842
Se ×4 at 0.4093 0.7500 0.5780
Volume 190.0 Å³ per formula unit, formation energy -15.99 eV per formula unit

Ta2Se
Space group P4/nmm (No. 129), 6 atoms in the conventional cell, origin choice 2
Cell: a = 3.359 Å, c = 9.878 Å
Ta ×2 at 0.7500 0.7500 0.7561
Ta ×2 at 0.2500 0.2500 0.9225
Se ×2 at 0.2500 0.2500 0.6347
Volume 55.7 Å³ per formula unit, formation energy -1.69 eV per formula unit

TaSe3
Space group P2_1/m (No. 11), 16 atoms in the conventional cell
Cell: a = 9.814 Å, b = 3.492 Å, c = 10.393 Å, β = 106.42 °
Ta ×2 at 0.0487 0.2500 0.8279
Ta ×2 at 0.3747 0.2500 0.3063
Se ×2 at 0.1201 0.2500 0.1008
Se ×2 at 0.7404 0.2500 0.1146
Se ×2 at 0.5762 0.7500 0.4151
Se ×2 at 0.2015 0.7500 0.3695
Se ×2 at 0.0776 0.7500 0.6522
Se ×2 at 0.4218 0.7500 0.1343
Volume 85.4 Å³ per formula unit, formation energy -3.07 eV per formula unit

TaSe2
Space group P6_3/mmc (No. 194), 6 atoms in the conventional cell
Cell: a = 3.431 Å, c = 12.653 Å
Ta ×2 at 0.0000 0.0000 0.2500
Se ×4 at 0.3333 0.6667 0.3817
Volume 64.5 Å³ per formula unit, formation energy -2.84 eV per formula unit
Same arrangement of atoms: MoS2, TaS2, NbSe2, Hf2S